## EIrSb in Pnma (No. 62): E = La, Ce, Pr, Nd, Sm, Tb, Dy, Ho, Er, Tm and Yb (calculated, ±1.2 kcal/mol per atom)

| compound | a (Å) | b (Å) | c (Å) | volume per formula unit (Å³) | energy of formation (kcal/mol) |
| --- | --- | --- | --- | --- | --- |
| LaIrSb | 7.476 | 4.617 | 7.898 | 68.2 | -66 |
| CeIrSb | 7.334 | 4.568 | 7.891 | 66.1 | -71 |
| PrIrSb | 7.335 | 4.572 | 7.845 | 65.8 | -69 |
| NdIrSb | 7.291 | 4.559 | 7.833 | 65.1 | -69 |
| SmIrSb | 7.204 | 4.535 | 7.819 | 63.9 | -70 |
| TbIrSb | 7.103 | 4.496 | 7.807 | 62.3 | -70 |
| DyIrSb | 7.072 | 4.486 | 7.797 | 61.8 | -70 |
| HoIrSb | 7.041 | 4.480 | 7.786 | 61.4 | -70 |
| ErIrSb | 7.016 | 4.467 | 7.785 | 61.0 | -70 |
| TmIrSb | 6.996 | 4.459 | 7.780 | 60.7 | -68 |
| YbIrSb | 7.042 | 4.501 | 7.747 | 61.4 | -54 |


## IrSbJ in P2_13 (No. 198): J = S, Se and Te (±3 kJ/mol per atom)

{"compound": "IrSbS", "a (Å)": "6.021", "volume per formula unit (Å³)": "54.6", "J–Ir distance (Å)": "2.44", "energy of formation (kJ/mol)": "-169"}
{"compound": "IrSbSe", "a (Å)": "6.169", "volume per formula unit (Å³)": "58.7", "J–Ir distance (Å)": "2.54", "energy of formation (kJ/mol)": "-161"}
{"compound": "IrSbTe", "a (Å)": "6.386", "volume per formula unit (Å³)": "65.1", "J–Ir distance (Å)": "2.66", "energy of formation (kJ/mol)": "-144"}


## Crystal structures of IrSbS (±0.5 kcal/mol)

1) Pca2_1, 54.6 Å³ per formula unit, relative energy 0.1 kcal/mol
   Sb: 1 S at 2.49 Å, 3 Ir at 2.57–2.60 Å
   Ir: 3 S at 2.41–2.45 Å, 3 Sb at 2.57–2.60 Å
   S: 3 Ir at 2.41–2.45 Å, 1 Sb at 2.49 Å
2) P2_13, 54.6 Å³ per formula unit, relative energy 0.0 kcal/mol
   Sb: 1 S at 2.49 Å, 3 Ir at 2.57 Å
   Ir: 3 S at 2.44 Å, 3 Sb at 2.57 Å
   S: 3 Ir at 2.44 Å, 1 Sb at 2.49 Å


## Relaxed crystal structures (±5 kJ/mol per atom)

Mn4CoIr3Sb4
Space group R3m (No. 160), 36 atoms in the conventional cell
Cell: a = 4.266 Å, c = 41.866 Å
Mn ×3 at 0.3333 0.6667 0.2894; neighbours 3 Co at 2.59 Å, 1 Ir at 2.66 Å, 6 Sb at 2.91–3.00 Å
Mn ×3 at 0.6667 0.3333 0.2108; neighbours 1 Co at 2.49 Å, 3 Ir at 2.63 Å, 6 Sb at 3.02–3.06 Å
Mn ×3 at 0.0000 0.0000 0.1259; neighbours 4 Ir at 2.62–2.65 Å, 6 Sb at 3.01–3.06 Å
Mn ×3 at 0.3333 0.6667 0.0409; neighbours 4 Ir at 2.62–2.65 Å, 6 Sb at 3.02–3.07 Å
Co ×3 at 0.6667 0.3333 0.2704; neighbours 4 Mn at 2.49–2.59 Å, 4 Sb at 2.51–2.57 Å
Sb ×3 at 0.3333 0.6667 0.1674; neighbours 4 Ir at 2.63–2.64 Å, 6 Mn at 3.01–3.06 Å
Sb ×3 at 0.6667 0.3333 0.0826; neighbours 4 Ir at 2.63 Å, 6 Mn at 3.02–3.06 Å
Sb ×3 at 0.6667 0.3333 0.3304; neighbours 1 Co at 2.51 Å, 3 Ir at 2.64 Å, 6 Mn at 3.00–3.07 Å
Sb ×3 at 0.0000 0.0000 0.2526; neighbours 3 Co at 2.57 Å, 1 Ir at 2.66 Å, 6 Mn at 2.91–3.02 Å
Ir ×3 at 0.0000 0.0000 0.1891; neighbours 4 Mn at 2.63–2.65 Å, 4 Sb at 2.63–2.66 Å
Ir ×3 at 0.3333 0.6667 0.1043; neighbours 4 Mn at 2.62–2.65 Å, 4 Sb at 2.63–2.64 Å
Ir ×3 at 0.6667 0.3333 0.0196; neighbours 4 Mn at 2.62–2.66 Å, 4 Sb at 2.64 Å
Volume 220.0 Å³ per formula unit, formation energy -309 kJ/mol

MgSmS3
Space group P-1 (No. 2), 10 atoms in the conventional cell
Cell: a = 5.158 Å, b = 6.967 Å, c = 7.313 Å, α = 63.28 °, β = 74.16 °, γ = 69.78 °
Sm ×2 at 0.8817 0.3869 0.3329; neighbours 7 S at 2.76–3.00 Å
Mg ×2 at 0.6737 0.1385 0.0362; neighbours 5 S at 2.44–2.70 Å
S ×2 at 0.3183 0.5523 0.3008; neighbours 1 Mg at 2.44 Å, 3 Sm at 2.76–2.78 Å
S ×2 at 0.1589 0.2046 0.0360; neighbours 3 Mg at 2.49–2.70 Å, 2 Sm at 2.81–2.90 Å
S ×2 at 0.3007 0.9991 0.5850; neighbours 1 S at 2.09 Å, 1 Mg at 2.52 Å, 2 Sm at 2.91–3.00 Å
Volume 109.0 Å³ per formula unit, formation energy -884 kJ/mol

AgSbTe2
Space group P4mm (No. 99), 4 atoms in the conventional cell
Cell: a = 4.228 Å, c = 6.344 Å
Ag ×1 at 0.5000 0.5000 0.9748; neighbours 6 Te at 2.84–3.51 Å
Sb ×1 at 0.0000 0.0000 0.4654; neighbours 5 Te at 2.75–3.02 Å
Te ×1 at 0.5000 0.5000 0.5275; neighbours 2 Ag at 2.84–3.51 Å, 4 Sb at 3.02 Å
Te ×1 at 0.0000 0.0000 0.0323; neighbours 1 Sb at 2.75 Å, 4 Ag at 3.01 Å
Volume 113.4 Å³ per formula unit, formation energy -23 kJ/mol
Same arrangement of atoms: LiBiTe2

MnRhNiSn
Space group F-43m (No. 216), 16 atoms in the conventional cell
Cell: a = 6.155 Å
Mn ×4 at 0.5000 0.0000 0.0000; neighbours 4 Ni at 2.67 Å, 4 Rh at 2.67 Å, 6 Sn at 3.08 Å
Ni ×4 at 0.7500 0.7500 0.2500; neighbours 4 Sn at 2.67 Å, 4 Mn at 2.67 Å, 6 Rh at 3.08 Å
Sn ×4 at 0.5000 0.0000 0.5000; neighbours 4 Rh at 2.67 Å, 4 Ni at 2.67 Å, 6 Mn at 3.08 Å
Rh ×4 at 0.7500 0.7500 0.7500; neighbours 4 Mn at 2.67 Å, 4 Sn at 2.67 Å, 6 Ni at 3.08 Å
Volume 58.3 Å³ per formula unit, formation energy -158 kJ/mol
Same arrangement of atoms: LiMgPtSb, TiFeCoSb, CrFeCoSi, VFeCoSi

Ba2ZnTeO6
Space group Fm-3m (No. 225), 40 atoms in the conventional cell
Cell: a = 8.103 Å
Ba ×8 at 0.2500 0.2500 0.7500; neighbours 12 O at 2.87 Å
Zn ×4 at 0.5000 0.5000 0.0000; neighbours 6 O at 2.13 Å
Te ×4 at 0.5000 0.0000 0.0000; neighbours 6 O at 1.93 Å
O ×24 at 0.5000 0.5000 0.7376; neighbours 1 Te at 1.93 Å, 1 Zn at 2.13 Å, 4 Ba at 2.87 Å
Volume 133.0 Å³ per formula unit, formation energy -2254 kJ/mol
Same arrangement of atoms: Sr2TbReO6, Cs2AuSbI6, Cs2AgSbI6, Cs2NaTbF6

KNiLaSbO6
Space group F-43m (No. 216), 40 atoms in the conventional cell
Cell: a = 7.784 Å
K ×4 at 0.5000 0.0000 0.0000; neighbours 12 O at 2.75 Å
La ×4 at 0.0000 0.0000 0.0000; neighbours 12 O at 2.75 Å
Ni ×4 at 0.2500 0.2500 0.7500; neighbours 6 O at 1.94 Å
Sb ×4 at 0.2500 0.2500 0.2500; neighbours 6 O at 1.96 Å
O ×24 at 0.9987 0.7500 0.7500; neighbours 1 Ni at 1.94 Å, 1 Sb at 1.96 Å, 2 La at 2.75 Å, 2 K at 2.75 Å
Volume 117.9 Å³ per formula unit, formation energy -1956 kJ/mol
Same arrangement of atoms: CaEuFeZrO6, BaEuHfSnO6, KMgCeWO6, SrCeEuCrO6

LiCuO
Space group I4/mmm (No. 139), 24 atoms in the conventional cell
Cell: a = 8.448 Å, c = 3.796 Å
Li ×8 at 0.3545 0.0000 0.5000; neighbours 4 O at 1.94–2.03 Å
Cu ×8 at 0.8429 0.8429 0.0000; neighbours 2 O at 1.84 Å
O ×8 at 0.3088 0.0000 0.0000; neighbours 2 Cu at 1.84 Å, 4 Li at 1.94–2.03 Å
Volume 33.9 Å³ per formula unit, formation energy -404 kJ/mol
Same arrangement of atoms: RbKO, LiCuS

Mg14BiSb
Space group P-6m2 (No. 187), 16 atoms in the conventional cell
Cell: a = 6.359 Å, c = 10.488 Å
Mg ×3 at 0.9969 0.4984 0.0000; neighbours 10 Mg at 3.15–3.21 Å, 2 Sb at 3.18 Å
Mg ×3 at 0.9988 0.4994 0.5000; neighbours 10 Mg at 3.17–3.22 Å, 2 Bi at 3.18 Å
Mg ×6 at 0.1705 0.8295 0.2467; neighbours 10 Mg at 3.11–3.25 Å, 1 Sb at 3.20 Å, 1 Bi at 3.25 Å
Mg ×2 at 0.6667 0.3333 0.2502; neighbours 12 Mg at 3.18–3.20 Å
Bi ×1 at 0.0000 0.0000 0.5000; neighbours 12 Mg at 3.18–3.25 Å
Sb ×1 at 0.0000 0.0000 0.0000; neighbours 12 Mg at 3.18–3.20 Å
Volume 367.3 Å³ per formula unit, formation energy -95 kJ/mol
Same arrangement of atoms: Mg14YGa, KMg14Cu, Mg14LaSn, KMg14Y


## Relaxed crystal structure (±0.03 eV per atom)

IrC2SbO2F6
Space group P-4n2 (No. 118), 96 atoms in the conventional cell
Cell: a = 12.735 Å, c = 9.610 Å
Sb ×8 at 0.9502 0.6991 0.3969
Ir ×8 at 0.0845 0.0887 0.0748
C ×8 at 0.0671 0.7851 0.8318
C ×8 at 0.6623 0.6525 0.5630
O ×8 at 0.7062 0.6924 0.6510
O ×8 at 0.5522 0.7946 0.2838
F ×4 at 0.4076 0.9076 0.7500
F ×8 at 0.3996 0.8971 0.0252
F ×8 at 0.9909 0.8012 0.5226
F ×4 at 0.0000 0.0000 0.7847
F ×8 at 0.0123 0.2210 0.2385
F ×8 at 0.0802 0.6342 0.3930
F ×8 at 0.7536 0.1851 0.6218
Volume 194.8 Å³ per formula unit, formation energy -20.09 eV per formula unit


## Crystal structures of Sc3IrC4 (±5 kJ/mol)

A) C2/m, 91.7 Å³ per formula unit, relative energy 0.0 kJ/mol
   Sc: 8 C at 2.39–2.44 Å, 4 Ir at 2.78–2.81 Å, 10 Sc at 3.14–4.15 Å
   Sc: 6 C at 2.32–2.39 Å, 2 Ir at 2.81 Å, 10 Sc at 3.13–4.12 Å
   Sc: 6 C at 2.33–2.38 Å, 2 Ir at 2.94 Å, 10 Sc at 3.14–4.15 Å
   Ir: 4 C at 2.16 Å, 8 Sc at 2.78–2.94 Å, 1 Ir at 3.13 Å
   C: 1 C at 1.45 Å, 1 Ir at 2.17 Å, 5 Sc at 2.33–2.44 Å
   C: 1 C at 1.46 Å, 1 Ir at 2.16 Å, 5 Sc at 2.32–2.44 Å
B) Immm, 91.8 Å³ per formula unit, relative energy 0.9 kJ/mol
   Sc: 8 C at 2.42 Å, 4 Ir at 2.80 Å, 10 Sc at 3.21–4.13 Å
   Sc: 6 C at 2.32–2.39 Å, 2 Ir at 2.88 Å, 10 Sc at 3.15–4.13 Å
   Ir: 4 C at 2.15 Å, 8 Sc at 2.80–2.88 Å, 2 Ir at 3.40 Å
   C: 1 C at 1.46 Å, 1 Ir at 2.15 Å, 5 Sc at 2.32–2.42 Å


## Sc2XIr5B2 in P4/mbm (No. 127): X = Ti, V, Mn, Fe, Co and Ni (±5 kJ/mol per atom)

compound    a (Å)  c (Å)  volume per formula unit (Å³)  X–Ir distance (Å)  formation energy from the elements (kJ/mol)
Sc2TiIr5B2  9.284  3.125  134.7                         2.63               -842
Sc2VIr5B2   9.163  3.165  132.9                         2.61               -732
Sc2MnIr5B2  9.364  3.027  132.7                         2.62               -736
Sc2FeIr5B2  9.290  3.046  131.4                         2.60               -692
Sc2CoIr5B2  9.290  3.022  130.4                         2.59               -643
Sc2NiIr5B2  9.259  3.019  129.4                         2.57               -654


## Relaxed crystal structures (±0.05 eV per atom)

ScIr3B4
Space group P6_3/m (No. 176), 16 atoms in the conventional cell
Cell: a = 7.569 Å, c = 3.431 Å
Sc ×2 at 0.3333 0.6667 0.7500; neighbours 9 B at 2.58 Å, 9 Ir at 2.88–3.12 Å, 2 Sc at 3.43 Å
B ×6 at 0.5984 0.5476 0.7500; neighbours 4 Ir at 2.15–2.17 Å, 3 Sc at 2.58 Å
B ×2 at 0.0000 0.0000 0.0000; neighbours 2 B at 1.72 Å, 6 Ir at 2.41 Å
Ir ×6 at 0.7477 0.0762 0.7500; neighbours 6 B at 2.15–2.41 Å, 6 Ir at 2.83–3.43 Å, 3 Sc at 2.88–3.12 Å
Volume 85.1 Å³ per formula unit, formation energy -4.32 eV per formula unit
Same arrangement of atoms: HfIr3B4

---

CeOsGa4
Space group Pmma (No. 51), 36 atoms in the conventional cell
Cell: a = 9.560 Å, b = 8.778 Å, c = 7.633 Å
Ce ×4 at 0.2500 0.7506 0.6611; neighbours 12 Ga at 3.04–3.47 Å, 4 Os at 3.47–3.52 Å, 4 Ce at 4.29–4.53 Å
Ce ×2 at 0.2500 0.5000 0.1794; neighbours 12 Ga at 3.00–3.42 Å, 4 Os at 3.47 Å, 4 Ce at 4.29–4.53 Å
Ga ×2 at 0.0000 0.5000 0.5000; neighbours 6 Ga at 2.76–2.78 Å, 6 Ce at 3.42–3.47 Å
Ga ×2 at 0.7500 0.0000 0.6303; neighbours 2 Os at 2.59 Å, 6 Ga at 2.69–2.82 Å, 2 Ce at 3.12 Å
Ga ×4 at 0.4385 0.0000 0.8381; neighbours 3 Os at 2.65 Å, 5 Ga at 2.74–2.77 Å, 2 Ce at 3.14 Å
Ga ×4 at 0.9135 0.5000 0.1554; neighbours 2 Os at 2.56 Å, 2 Ga at 2.76–2.89 Å, 4 Ce at 3.00–3.22 Å
Ga ×8 at 0.4235 0.7629 0.3212; neighbours 2 Os at 2.57–2.59 Å, 4 Ga at 2.69–2.78 Å, 3 Ce at 3.04–3.13 Å
Ga ×4 at 0.2500 0.8437 0.0474; neighbours 2 Os at 2.58 Å, 6 Ga at 2.74–2.82 Å, 2 Ce at 3.06–3.18 Å
Os ×4 at 0.5000 0.7409 0.0000; neighbours 8 Ga at 2.56–2.65 Å, 4 Ce at 3.47–3.52 Å
Os ×2 at 0.5000 0.0000 0.5000; neighbours 8 Ga at 2.59–2.65 Å, 4 Ce at 3.47 Å
Volume 106.8 Å³ per formula unit, formation energy -3.47 eV per formula unit

---

ZnCrH15N5Cl4F
Space group Cmc2_1 (No. 36), 108 atoms in the conventional cell
Cell: a = 7.826 Å, b = 16.865 Å, c = 8.991 Å
Zn ×4 at 0.5000 0.8858 0.5276; neighbours 4 Cl at 2.26–2.29 Å
Cr ×4 at 0.5000 0.6022 0.4171; neighbours 1 F at 1.86 Å, 5 N at 2.06–2.11 Å
H ×8 at 0.7942 0.9871 0.3610; neighbours 1 N at 1.02 Å
H ×8 at 0.3520 0.5224 0.2006; neighbours 1 N at 1.02 Å
H ×8 at 0.2006 0.5666 0.2978; neighbours 1 N at 1.02 Å
H ×8 at 0.6035 0.6821 0.1775; neighbours 1 N at 1.02 Å
H ×4 at 0.5000 0.7441 0.2850; neighbours 1 N at 1.02 Å
H ×8 at 0.7859 0.6217 0.5575; neighbours 1 N at 1.02 Å
H ×8 at 0.6526 0.6846 0.6317; neighbours 1 N at 1.02 Å
H ×8 at 0.7477 0.7072 0.4756; neighbours 1 N at 1.02 Å
N ×8 at 0.3157 0.5388 0.3053; neighbours 3 H at 1.02 Å, 1 Cr at 2.06 Å
N ×4 at 0.5000 0.6874 0.2458; neighbours 3 H at 1.02 Å, 1 Cr at 2.11 Å
N ×8 at 0.6923 0.6617 0.5327; neighbours 3 H at 1.02 Å, 1 Cr at 2.09 Å
Cl ×4 at 0.5000 0.8193 0.7502; neighbours 1 Zn at 2.29 Å
Cl ×4 at 0.0000 0.5185 0.5670; neighbours 1 Zn at 2.27 Å
Cl ×8 at 0.7435 0.8474 0.4131; neighbours 1 Zn at 2.26 Å
F ×4 at 0.5000 0.5254 0.5662; neighbours 1 Cr at 1.86 Å
Volume 296.6 Å³ per formula unit, formation energy -21.71 eV per formula unit